Crystal structures (computed, machine-learned potential, ±4 kJ/mol per atom)

NaFeSO4F
Space group C2/c (No. 15), 32 atoms in the conventional cell
Cell: a = 6.613 Å, b = 8.655 Å, c = 7.160 Å, β = 113.67 °
Na ×4 at 0.5000 0.8381 0.7500; neighbours 1 F at 2.17 Å, 6 O at 2.42–2.84 Å
Fe ×4 at 0.5000 0.5000 0.5000; neighbours 2 F at 1.94 Å, 4 O at 2.17 Å
S ×4 at 0.5000 0.1815 0.7500; neighbours 4 O at 1.47 Å
O ×8 at 0.6099 0.2794 0.6492; neighbours 1 S at 1.48 Å, 1 Fe at 2.17 Å, 2 Na at 2.44–2.84 Å
O ×8 at 0.3376 0.0809 0.5964; neighbours 1 S at 1.47 Å, 1 Fe at 2.17 Å, 1 Na at 2.42 Å
F ×4 at 0.5000 0.5872 0.7500; neighbours 2 Fe at 1.94 Å, 1 Na at 2.17 Å
Volume 93.8 Å³ per formula unit, formation energy -1550 kJ/mol

Na2FeZrSi2O8F
Space group P2_1/c (No. 14), 60 atoms in the conventional cell
Cell: a = 7.094 Å, b = 9.773 Å, c = 10.594 Å, β = 107.94 °
Na ×4 at 0.5241 0.6131 0.3086; neighbours 1 F at 2.28 Å, 7 O at 2.36–2.96 Å
Na ×4 at 0.3593 0.8789 0.4371; neighbours 2 F at 2.26–2.42 Å, 5 O at 2.33–2.69 Å
Zr ×4 at 0.0268 0.6072 0.2989; neighbours 6 O at 2.02–2.23 Å
Fe ×4 at 0.1317 0.3771 0.0563; neighbours 5 O at 1.94–2.11 Å, 1 F at 2.01 Å
Si ×4 at 0.6775 0.8336 0.1204; neighbours 4 O at 1.60–1.63 Å
Si ×4 at 0.2264 0.8320 0.1272; neighbours 4 O at 1.61–1.63 Å
O ×4 at 0.1855 0.2713 0.2379; neighbours 1 Si at 1.63 Å, 1 Fe at 2.11 Å, 1 Zr at 2.15 Å, 1 Na at 2.74 Å
O ×4 at 0.1785 0.9882 0.1537; neighbours 1 Si at 1.61 Å, 1 Zr at 2.04 Å, 1 Na at 2.36 Å
O ×4 at 0.0347 0.4774 0.8866; neighbours 2 Fe at 1.98–2.05 Å, 1 Zr at 2.05 Å, 1 Na at 2.61 Å
O ×4 at 0.4516 0.8182 0.1229; neighbours 2 Si at 1.62 Å, 3 Na at 2.69–2.96 Å
O ×4 at 0.2689 0.4926 0.3875; neighbours 1 Si at 1.61 Å, 1 Zr at 2.02 Å, 1 Na at 2.51 Å
O ×4 at 0.0866 0.7284 0.4860; neighbours 1 Si at 1.63 Å, 1 Fe at 2.07 Å, 1 Zr at 2.23 Å, 1 Na at 2.61 Å
O ×4 at 0.3108 0.2552 0.0038; neighbours 1 Si at 1.60 Å, 1 Fe at 1.94 Å, 2 Na at 2.41–2.54 Å
O ×4 at 0.2196 0.7417 0.2524; neighbours 1 Si at 1.61 Å, 1 Zr at 2.06 Å, 2 Na at 2.33–2.41 Å
F ×4 at 0.3750 0.4943 0.1185; neighbours 1 Fe at 2.01 Å, 3 Na at 2.26–2.42 Å
Volume 174.7 Å³ per formula unit, formation energy -4261 kJ/mol

RbNa2FeF6
Space group Fm-3m (No. 225), 40 atoms in the conventional cell
Cell: a = 8.927 Å
Rb ×4 at 0.5000 0.5000 0.5000; neighbours 6 F at 2.55 Å
Na ×8 at 0.2500 0.2500 0.7500
Fe ×4 at 0.0000 0.5000 0.5000; neighbours 6 F at 1.92 Å
F ×24 at 0.2148 0.5000 0.5000; neighbours 1 Fe at 1.92 Å, 1 Rb at 2.55 Å
Volume 177.9 Å³ per formula unit, formation energy -2549 kJ/mol

Na3FeU6F30
Space group P-3c1 (No. 165), 80 atoms in the conventional cell
Cell: a = 9.802 Å, c = 12.923 Å
Na ×4 at 0.6667 0.3333 0.6614; neighbours 6 F at 2.25–2.31 Å
Na ×2 at 0.0000 0.0000 0.5000; neighbours 12 F at 2.58–2.65 Å
U ×12 at 0.0752 0.6746 0.6020; neighbours 9 F at 2.27–2.39 Å
Fe ×2 at 0.0000 0.0000 0.7500; neighbours 6 F at 1.92 Å
F ×12 at 0.8683 0.5645 0.7168; neighbours 1 Na at 2.25 Å, 2 U at 2.30–2.39 Å
F ×12 at 0.8809 0.6914 0.5180; neighbours 2 U at 2.27–2.34 Å, 1 Na at 2.65 Å
F ×12 at 0.1194 0.5851 0.4477; neighbours 2 U at 2.31–2.38 Å, 1 Na at 2.31 Å
F ×12 at 0.0794 0.8991 0.6604; neighbours 1 Fe at 1.92 Å, 1 U at 2.31 Å, 1 Na at 2.58 Å
F ×12 at 0.3400 0.8283 0.6367; neighbours 2 U at 2.27–2.30 Å
Volume 537.6 Å³ per formula unit, formation energy -14453 kJ/mol

Na2ZnFeF7
Space group C2/c (No. 15), 176 atoms in the conventional cell
Cell: a = 12.535 Å, b = 7.317 Å, c = 24.394 Å, β = 99.60 °
Na ×4 at 0.5000 0.5000 0.5000; neighbours 8 F at 2.39–2.80 Å
Na ×4 at 0.5000 0.0000 0.5000; neighbours 8 F at 2.18–2.82 Å
Na ×4 at 0.2500 0.2500 0.0000; neighbours 8 F at 2.39–2.85 Å
Na ×4 at 0.5000 0.7135 0.2500; neighbours 8 F at 2.37–2.83 Å
Na ×8 at 0.7476 0.9494 0.2514; neighbours 8 F at 2.26–2.89 Å
Na ×8 at 0.1217 0.9740 0.3796; neighbours 7 F at 2.15–2.65 Å
Zn ×8 at 0.3731 0.7615 0.8743; neighbours 6 F at 1.97–2.03 Å
Zn ×8 at 0.6223 0.0093 0.8718; neighbours 6 F at 1.97–2.02 Å
Fe ×8 at 0.3739 0.2632 0.8750; neighbours 6 F at 1.92–1.95 Å
Fe ×4 at 0.5000 0.7467 0.7500; neighbours 6 F at 1.91–1.94 Å
Fe ×4 at 0.2500 0.7500 0.0000; neighbours 6 F at 1.91–1.95 Å
F ×8 at 0.4116 0.2250 0.9550; neighbours 1 Fe at 1.95 Å, 3 Na at 2.18–2.47 Å
F ×8 at 0.3341 0.3074 0.7957; neighbours 1 Fe at 1.94 Å, 3 Na at 2.26–2.52 Å
F ×8 at 0.9173 0.0560 0.7091; neighbours 1 Fe at 1.92 Å, 3 Na at 2.15–2.51 Å
F ×8 at 0.1694 0.9648 0.9686; neighbours 1 Fe at 1.95 Å, 3 Na at 2.20–2.39 Å
F ×8 at 0.5257 0.8304 0.8991; neighbours 2 Zn at 1.97 Å, 2 Na at 2.61–2.82 Å
F ×8 at 0.7252 0.1774 0.8455; neighbours 2 Zn at 1.97 Å, 1 Na at 2.54 Å
F ×8 at 0.3882 0.7497 0.7943; neighbours 1 Fe at 1.91 Å, 1 Zn at 1.99 Å, 2 Na at 2.39–2.89 Å
F ×8 at 0.3204 0.0193 0.8598; neighbours 1 Fe at 1.92 Å, 1 Zn at 2.01 Å, 2 Na at 2.62–2.71 Å
F ×8 at 0.9300 0.0052 0.8918; neighbours 1 Fe at 1.92 Å, 1 Zn at 2.03 Å, 2 Na at 2.48–2.64 Å
F ×8 at 0.6611 0.9162 0.4523; neighbours 1 Fe at 1.91 Å, 1 Zn at 2.02 Å, 2 Na at 2.57–2.85 Å
F ×8 at 0.5818 0.0562 0.2906; neighbours 1 Fe at 1.94 Å, 1 Zn at 2.02 Å, 2 Na at 2.55–2.83 Å
F ×8 at 0.5154 0.7855 0.3583; neighbours 1 Fe at 1.92 Å, 1 Zn at 2.00 Å, 2 Na at 2.65–2.67 Å
F ×8 at 0.7313 0.1924 0.3907; neighbours 1 Fe at 1.92 Å, 1 Zn at 2.01 Å, 2 Na at 2.47–2.67 Å
F ×8 at 0.3593 0.2213 0.4545; neighbours 1 Fe at 1.91 Å, 1 Zn at 2.00 Å, 2 Na at 2.51–2.80 Å
Volume 137.9 Å³ per formula unit, formation energy -2965 kJ/mol

NaFeZr2F11
Space group C2/m (No. 12), 30 atoms in the conventional cell
Cell: a = 9.111 Å, b = 6.727 Å, c = 7.762 Å, β = 116.20 °
Na ×2 at 0.5000 0.5000 0.5000; neighbours 8 F at 2.19–2.72 Å
Zr ×4 at 0.9959 0.5000 0.2657; neighbours 7 F at 1.95–2.14 Å
Fe ×2 at 0.5000 0.5000 0.0000; neighbours 6 F at 2.05–2.08 Å
F ×8 at 0.9855 0.2066 0.1909; neighbours 1 Zr at 2.05 Å, 1 Fe at 2.08 Å, 1 Na at 2.72 Å
F ×2 at 0.0000 0.5000 0.0000; neighbours 2 Zr at 2.08 Å
F ×4 at 0.0000 0.6705 0.5000; neighbours 2 Zr at 2.14 Å, 1 Na at 2.22 Å
F ×4 at 0.2504 0.5000 0.8499; neighbours 1 Zr at 2.02 Å, 1 Fe at 2.05 Å
F ×4 at 0.2338 0.5000 0.3921; neighbours 1 Zr at 1.95 Å, 1 Na at 2.19 Å
Volume 213.4 Å³ per formula unit, formation energy -5170 kJ/mol

NiFeNbO4F2
Space group Pm (No. 6), 18 atoms in the conventional cell
Cell: a = 4.659 Å, b = 3.055 Å, c = 13.934 Å, β = 90.31 °
Nb ×1 at 0.5079 0.0000 0.8396; neighbours 6 O at 1.85–2.10 Å
Nb ×1 at 0.5134 0.0000 0.5050; neighbours 6 O at 1.85–2.10 Å
Fe ×1 at 0.0114 0.5000 0.6753; neighbours 6 O at 1.91–2.12 Å
Fe ×1 at 0.0183 0.5000 0.3418; neighbours 3 O at 1.90–1.98 Å, 3 F at 2.01–2.09 Å
Ni ×1 at 0.9915 0.5000 0.9969; neighbours 3 O at 2.00–2.03 Å, 3 F at 2.03 Å
Ni ×1 at 0.4979 0.0000 0.1645; neighbours 6 F at 1.96–2.03 Å
O ×1 at 0.3004 0.5000 0.8951; neighbours 2 Nb at 1.97 Å, 1 Ni at 2.03 Å
O ×1 at 0.6884 0.5000 0.7663; neighbours 1 Fe at 1.97 Å, 2 Nb at 2.02 Å
O ×1 at 0.3037 0.5000 0.5605; neighbours 2 Nb at 1.97 Å, 1 Fe at 2.11 Å
O ×1 at 0.6895 0.5000 0.4308; neighbours 1 Fe at 1.98 Å, 2 Nb at 2.02 Å
O ×1 at 0.1976 0.0000 0.7297; neighbours 2 Fe at 1.91 Å, 1 Nb at 2.10 Å
O ×1 at 0.7896 0.0000 0.9332; neighbours 1 Nb at 1.85 Å, 2 Ni at 2.00 Å
O ×1 at 0.1974 0.0000 0.3966; neighbours 2 Fe at 1.90 Å, 1 Nb at 2.10 Å
O ×1 at 0.8005 0.0000 0.5968; neighbours 1 Nb at 1.85 Å, 2 Fe at 2.12 Å
F ×1 at 0.2951 0.5000 0.2315; neighbours 1 Fe at 2.01 Å, 2 Ni at 2.03 Å
F ×1 at 0.6960 0.5000 0.1033; neighbours 3 Ni at 1.98–2.03 Å
F ×1 at 0.1933 0.0000 0.0665; neighbours 3 Ni at 1.96–2.04 Å
F ×1 at 0.8081 0.0000 0.2666; neighbours 1 Ni at 2.02 Å, 2 Fe at 2.09 Å
Volume 99.2 Å³ per formula unit, formation energy -2012 kJ/mol

NiFe3F6
Space group Pm (No. 6), 10 atoms in the conventional cell
Cell: a = 6.642 Å, b = 3.175 Å, c = 6.681 Å, β = 112.94 °
Fe ×1 at 0.4986 0.5000 0.9973; neighbours 6 F at 2.01–2.12 Å
Fe ×1 at 0.0100 0.0000 0.5123; neighbours 2 F at 1.89 Å
Fe ×1 at 0.5016 0.0000 0.4983; neighbours 6 F at 2.02–2.08 Å
Ni ×1 at 0.9993 0.0000 0.0025; neighbours 4 F at 2.03–2.06 Å
F ×1 at 0.8278 0.0000 0.6704; neighbours 2 Fe at 1.89–2.02 Å, 1 Ni at 2.06 Å
F ×1 at 0.1728 0.0000 0.3348; neighbours 2 Fe at 1.89–2.03 Å, 1 Ni at 2.06 Å
F ×1 at 0.5234 0.5000 0.3074; neighbours 3 Fe at 2.01–2.08 Å
F ×1 at 0.4743 0.5000 0.6870; neighbours 3 Fe at 2.02–2.08 Å
F ×1 at 0.7220 0.0000 0.0628; neighbours 1 Ni at 2.03 Å, 2 Fe at 2.10 Å
F ×1 at 0.2704 0.0000 0.9273; neighbours 1 Ni at 2.05 Å, 2 Fe at 2.12 Å
Volume 129.7 Å³ per formula unit, formation energy -1779 kJ/mol